# Crystal structure (computed, ±0.05 eV per atom)

### Zr3Fe8Si
Space group R3m (No. 160), 36 atoms in the conventional cell
Cell: a = 4.913 Å, c = 23.956 Å
Zr ×3 at 0.6667 0.3333 0.9573
Zr ×3 at 0.3333 0.6667 0.6717
Zr ×3 at 0.6667 0.3333 0.8297
Fe ×9 at 0.8335 0.6670 0.7297
Fe ×9 at 0.1673 0.3347 0.8940
Fe ×3 at 0.0000 0.0000 0.8115
Fe ×3 at 0.3333 0.6667 0.9786
Si ×3 at 0.3333 0.6667 0.7960
Volume 166.9 Å³ per formula unit, formation energy −2.48 eV per formula unit
Same arrangement of atoms: Zr3Co8Al, Zr3Mo8Ge, Ta3Co8Al, La3UAl8